## Crystal structures (computed, ±1.2 kcal/mol per atom)

BaCe2MnS5
Space group I4/mcm (No. 140), 36 atoms in the conventional cell
Cell: a = 7.869 Å, c = 13.737 Å
Ba ×4 at 0.0000 0.0000 0.2500; neighbours 10 S at 3.39–3.43 Å
Ce ×8 at 0.6604 0.8396 0.5000; neighbours 8 S at 2.77–3.07 Å
Mn ×4 at 0.0000 0.5000 0.2500; neighbours 4 S at 2.34 Å
S ×16 at 0.8468 0.3468 0.1334; neighbours 1 Mn at 2.34 Å, 3 Ce at 2.77–3.07 Å, 2 Ba at 3.39 Å
S ×4 at 0.0000 0.0000 0.5000; neighbours 4 Ce at 2.96 Å, 2 Ba at 3.43 Å
Volume 212.6 Å³ per formula unit, formation energy -453 kcal/mol
Same arrangement of atoms: BaPr2FeS5, BaPr2MnS5, BaCoNd2S5, BaLa2MnS5

BaCeN2
Space group P6_3/mmc (No. 194), 8 atoms in the conventional cell
Cell: a = 3.640 Å, c = 12.610 Å
Ba ×2 at 0.3333 0.6667 0.7500; neighbours 6 N at 2.86 Å
Ce ×2 at 0.0000 0.0000 0.0000; neighbours 6 N at 2.43 Å
N ×4 at 0.3333 0.6667 0.4033; neighbours 3 Ce at 2.43 Å, 3 Ba at 2.86 Å
Volume 72.4 Å³ per formula unit, formation energy -110 kcal/mol
Same arrangement of atoms: KNdO2, Zr2CS, CaMnN2, NaFeO2

## Crystal structures (±0.03 eV per atom)

NaBaCeNbO6
Space group F-43m (No. 216), 40 atoms in the conventional cell
Cell: a = 8.389 Å
Ba ×4; neighbours 12 O at 2.97 Å
Na ×4; neighbours 12 O at 2.97 Å
Ce ×4; neighbours 6 O at 2.21 Å
Nb ×4; neighbours 6 O at 1.98 Å
O ×24; neighbours 1 Nb at 1.98 Å, 1 Ce at 2.21 Å, 2 Ba at 2.97 Å, 2 Na at 2.97 Å
Volume 147.6 Å³ per formula unit, formation energy -30.85 eV per formula unit
Same arrangement of atoms: SrHfZrSnO6, SrCrSnWO6, KCaLaSeO6, SrNiPrGdO6

NaBaCeSbO6
Space group F-43m (No. 216), 40 atoms in the conventional cell
Cell: a = 8.351 Å
Ba ×4; neighbours 12 O at 2.95 Å
Na ×4; neighbours 12 O at 2.95 Å
Ce ×4; neighbours 6 O at 2.20 Å
Sb ×4; neighbours 6 O at 1.98 Å
O ×24; neighbours 1 Sb at 1.98 Å, 1 Ce at 2.20 Å, 2 Na at 2.95 Å, 2 Ba at 2.95 Å
Volume 145.6 Å³ per formula unit, formation energy -27.06 eV per formula unit
Same arrangement of atoms: KLaTbBiO6, BaCaMnSnO6, KCaHfSbO6, SrCrInWO6

NaBaCeWO6
Space group Pnnn (No. 48), 40 atoms in the conventional cell
Cell: a = 8.324 Å, b = 8.395 Å, c = 8.396 Å
Ba ×2; neighbours 12 O at 2.84–3.15 Å
Ba ×2; neighbours 12 O at 2.66–3.45 Å
Na ×2; neighbours 4 O at 2.51 Å
Na ×2; neighbours 4 O at 2.54 Å
Ce ×4; neighbours 6 O at 2.32–2.37 Å
W ×4; neighbours 6 O at 1.92 Å
O ×8; neighbours 1 W at 1.93 Å, 1 Ce at 2.37 Å, 1 Na at 2.54 Å, 2 Ba at 2.85–3.15 Å
O ×8; neighbours 1 W at 1.93 Å, 1 Ce at 2.32 Å, 2 Ba at 2.66–2.84 Å
O ×8; neighbours 1 W at 1.92 Å, 1 Ce at 2.36 Å, 1 Na at 2.51 Å, 2 Ba at 2.85–3.45 Å
Volume 146.7 Å³ per formula unit, formation energy -28.70 eV per formula unit

NaBaCeWO6
Space group F-43m (No. 216), 40 atoms in the conventional cell
Cell: a = 8.465 Å
Ba ×4; neighbours 12 O at 3.00 Å
Na ×4; neighbours 12 O at 3.00 Å
Ce ×4; neighbours 6 O at 2.32 Å
W ×4; neighbours 6 O at 1.92 Å
O ×24; neighbours 1 W at 1.92 Å, 1 Ce at 2.32 Å, 2 Ba at 3.00 Å, 2 Na at 3.00 Å
Volume 151.7 Å³ per formula unit, formation energy -28.41 eV per formula unit
Same arrangement of atoms: SrLaFeBiO6, KLaDySbO6, SrCaPrSbO6, BaCaCuBiO6